# Crystal structures (calculated, from a machine-learned potential, ±0.05 eV per atom)

TlAuCl4
Space group C2/c (No. 15), 24 atoms in the conventional cell
Cell: a = 11.947 Å, b = 5.681 Å, c = 9.726 Å, β = 100.72 °
Tl ×4; neighbours 10 Cl at 3.30–3.51 Å
Au ×4; neighbours 4 Cl at 2.28 Å
Cl ×8; neighbours 1 Au at 2.29 Å, 2 Tl at 3.40–3.51 Å
Cl ×8; neighbours 1 Au at 2.28 Å, 3 Tl at 3.30–3.37 Å
Volume 162.1 Å³ per formula unit, formation energy -3.91 eV per formula unit

CoAu4
Space group R-3m (No. 166), 15 atoms in the conventional cell
Cell: a = 2.827 Å, c = 34.298 Å
Co ×3; neighbours 6 Au at 2.67 Å, 6 Co at 2.83 Å
Au ×6; neighbours 3 Co at 2.67 Å, 9 Au at 2.83–2.91 Å
Au ×6; neighbours 12 Au at 2.83–2.91 Å
Volume 79.1 Å³ per formula unit, formation energy 0.46 eV per formula unit

CoAu3
Space group Pm-3m (No. 221), 4 atoms in the conventional cell
Cell: a = 3.974 Å
Co ×1; neighbours 12 Au at 2.81 Å
Au ×3; neighbours 4 Co at 2.81 Å, 8 Au at 2.81 Å
Volume 62.7 Å³ per formula unit, formation energy 0.55 eV per formula unit

* * *

# Crystal structure (±3 kJ/mol per atom)

### Na2CoAuF6
Space group P1 (No. 1), 10 atoms in the conventional cell
Cell: a = 5.366 Å, b = 5.492 Å, c = 5.847 Å, α = 117.79 °, β = 114.95 °, γ = 90.14 °
Na ×1; neighbours 6 F at 2.19–2.47 Å
Na ×1; neighbours 6 F at 2.19–2.48 Å
Co ×1; neighbours 6 F at 1.96–2.09 Å
Au ×1; neighbours 4 F at 2.07–2.11 Å
F ×1; neighbours 1 Co at 2.06 Å, 1 Au at 2.11 Å, 2 Na at 2.31–2.48 Å
F ×1; neighbours 1 Co at 2.06 Å, 1 Au at 2.11 Å, 2 Na at 2.30–2.47 Å
F ×1; neighbours 1 Au at 2.08 Å, 1 Co at 2.09 Å, 2 Na at 2.30–2.34 Å
F ×1; neighbours 1 Co at 1.96 Å, 2 Na at 2.19–2.40 Å
F ×1; neighbours 1 Co at 1.96 Å, 2 Na at 2.19–2.41 Å
F ×1; neighbours 1 Au at 2.07 Å, 1 Co at 2.09 Å, 2 Na at 2.30–2.34 Å
Volume 133.9 Å³ per formula unit, formation energy -2032 kJ/mol